Relaxed crystal structure (computed, ±5 kJ/mol per atom)

### MgTm2Ir
Space group Fm-3m (No. 225), 16 atoms in the conventional cell
Cell: a = 6.943 Å
Tm ×8 at 0.2500 0.2500 0.2500
Mg ×4 at 0.5000 0.0000 0.5000
Ir ×4 at 0.0000 0.0000 0.5000
Volume 83.7 Å³ per formula unit, formation energy -186 kJ/mol


Relaxed crystal structures (±1.2 kcal/mol per atom)

### Li4Cr3Sn3V2O16
Space group Cm (No. 8), 56 atoms in the conventional cell
Cell: a = 10.337 Å, b = 6.002 Å, c = 9.443 Å, β = 90.49 °
Li ×2; neighbours 4 O at 1.97–2.02 Å
Li ×2; neighbours 4 O at 1.75–2.13 Å
Li ×2; neighbours 4 O at 1.73–1.97 Å
Li ×2; neighbours 4 O at 1.92–2.03 Å
V ×2; neighbours 6 O at 1.76–2.17 Å
V ×2; neighbours 6 O at 2.04–2.09 Å
Cr ×2; neighbours 6 O at 1.96–2.03 Å
Cr ×4; neighbours 6 O at 1.95–2.19 Å
Sn ×4; neighbours 6 O at 2.03–2.07 Å
Sn ×2; neighbours 6 O at 2.01–2.10 Å
O ×4; neighbours 1 Li at 1.97 Å, 1 V at 2.01 Å, 1 Cr at 2.03 Å, 1 Sn at 2.10 Å
O ×2; neighbours 1 Li at 1.96 Å, 2 Sn at 2.05 Å, 1 V at 2.17 Å
O ×2; neighbours 1 Cr at 1.98 Å, 1 Li at 1.99 Å, 2 Sn at 2.04 Å
O ×2; neighbours 1 Li at 1.73 Å, 1 Cr at 1.96 Å, 2 Sn at 2.03 Å
O ×2; neighbours 1 Li at 1.75 Å, 2 Cr at 1.96 Å, 1 Sn at 2.01 Å
O ×4; neighbours 1 Cr at 1.99 Å, 1 Li at 2.03 Å, 1 V at 2.04 Å, 1 Sn at 2.07 Å
O ×2; neighbours 2 Sn at 2.05 Å, 1 V at 2.09 Å, 1 Li at 2.13 Å
O ×2; neighbours 1 V at 1.76 Å, 1 Li at 1.97 Å, 2 Cr at 2.19 Å
O ×4; neighbours 1 Li at 1.97 Å, 1 Cr at 1.97 Å, 1 V at 2.05 Å, 1 Sn at 2.06 Å
O ×2; neighbours 1 Li at 1.92 Å, 2 Cr at 1.96 Å, 1 Sn at 2.02 Å
O ×4; neighbours 1 Li at 1.93 Å, 1 Cr at 2.03 Å, 1 V at 2.05 Å, 1 Sn at 2.05 Å
O ×2; neighbours 2 Cr at 1.95 Å, 1 Li at 2.02 Å, 1 V at 2.04 Å
Volume 292.9 Å³ per formula unit, formation energy -1449 kcal/mol

### CsMg14Cu
Space group P1 (No. 1), 16 atoms in the conventional cell
Cell: a = 6.178 Å, b = 6.221 Å, c = 12.412 Å, α = 88.73 °, β = 81.64 °, γ = 60.39 °
Cs ×1; neighbours 19 Mg at 3.56–4.79 Å, 3 Cu at 3.61–4.43 Å
Mg ×1; neighbours 11 Mg at 3.05–3.35 Å
Mg ×1; neighbours 12 Mg at 3.07–3.31 Å
Mg ×1; neighbours 1 Cu at 2.88 Å, 4 Mg at 3.07–3.33 Å, 3 Cs at 3.56–3.81 Å
Mg ×1; neighbours 11 Mg at 3.05–3.33 Å
Mg ×1; neighbours 1 Cu at 2.57 Å, 3 Mg at 3.09–3.13 Å, 3 Cs at 3.70–3.77 Å
Mg ×1; neighbours 11 Mg at 3.06–3.35 Å
Mg ×1; neighbours 10 Mg at 3.08–3.26 Å, 1 Cs at 4.01 Å
Mg ×1; neighbours 1 Cu at 2.60 Å, 10 Mg at 3.07–3.17 Å, 2 Cs at 4.73–4.75 Å
Mg ×1; neighbours 10 Mg at 3.08–3.29 Å, 1 Cs at 4.01 Å
Mg ×1; neighbours 1 Cu at 2.68 Å, 10 Mg at 3.11–3.35 Å, 2 Cs at 4.31–4.72 Å
Mg ×1; neighbours 7 Mg at 3.26–3.29 Å, 3 Cs at 4.37–4.42 Å
Mg ×1; neighbours 1 Cu at 2.69 Å, 10 Mg at 3.09–3.33 Å, 2 Cs at 4.35–4.79 Å
Mg ×1; neighbours 10 Mg at 3.08–3.28 Å, 1 Cs at 3.97 Å
Mg ×1; neighbours 9 Mg at 3.07–3.14 Å, 1 Cs at 3.62 Å
Cu ×1; neighbours 5 Mg at 2.57–2.88 Å, 3 Cs at 3.61–4.43 Å
Volume 409.7 Å³ per formula unit, formation energy 46 kcal/mol

### MoMn2Co
Space group Imm2 (No. 44), 8 atoms in the conventional cell
Cell: a = 3.054 Å, b = 4.038 Å, c = 8.425 Å
Mn ×2; neighbours 4 Mo at 2.53 Å, 4 Co at 2.54–2.97 Å, 6 Mn at 2.66–3.05 Å
Mn ×2; neighbours 4 Co at 2.53 Å, 4 Mo at 2.63–2.89 Å, 6 Mn at 2.66–3.05 Å
Co ×2; neighbours 8 Mn at 2.53–2.97 Å, 4 Mo at 2.58–2.94 Å, 2 Co at 3.05 Å
Mo ×2; neighbours 8 Mn at 2.53–2.89 Å, 4 Co at 2.58–2.94 Å, 2 Mo at 3.05 Å
Volume 52.0 Å³ per formula unit, formation energy 6 kcal/mol

### MgY2Cr2O8
Space group C2 (No. 5), 26 atoms in the conventional cell
Cell: a = 6.453 Å, b = 14.168 Å, c = 4.955 Å, β = 129.25 °
Y ×2; neighbours 6 O at 2.18–2.40 Å
Y ×2; neighbours 6 O at 2.20–2.27 Å
Mg ×2; neighbours 4 O at 1.94–1.97 Å
Cr ×2; neighbours 6 O at 1.84–2.10 Å
Cr ×2; neighbours 6 O at 1.85–2.18 Å
O ×4; neighbours 1 Cr at 1.85 Å, 1 Mg at 1.97 Å, 1 Y at 2.20 Å
O ×4; neighbours 2 Cr at 1.88–2.18 Å, 2 Y at 2.21–2.27 Å
O ×4; neighbours 2 Cr at 1.86–2.10 Å, 2 Y at 2.20–2.40 Å
O ×4; neighbours 1 Cr at 1.84 Å, 1 Mg at 1.94 Å, 1 Y at 2.18 Å
Volume 175.4 Å³ per formula unit, formation energy -847 kcal/mol

### IrC4
Space group C2/m (No. 12), 10 atoms in the conventional cell
Cell: a = 4.904 Å, b = 4.696 Å, c = 4.844 Å, β = 112.05 °
Ir ×2; neighbours 4 C at 2.20 Å, 4 Ir at 3.39 Å
C ×8; neighbours 3 C at 1.41–1.49 Å, 1 Ir at 2.20 Å
Volume 51.7 Å³ per formula unit, formation energy 122 kcal/mol

### OsSb2
Space group Pnnm (No. 58), 6 atoms in the conventional cell
Cell: a = 5.932 Å, b = 6.672 Å, c = 3.205 Å
Sb ×4; neighbours 3 Os at 2.62–2.66 Å, 3 Sb at 2.85–3.20 Å
Os ×2; neighbours 6 Sb at 2.62–2.66 Å, 2 Os at 3.20 Å
Volume 63.4 Å³ per formula unit, formation energy -6 kcal/mol